Relaxed crystal structure (computed, ±0.7 kcal/mol per atom)

MgNb4I4O8
Space group Pm (No. 6), 17 atoms in the conventional cell
Cell: a = 3.797 Å, b = 3.905 Å, c = 22.740 Å, β = 90.47 °
Mg ×1; neighbours 4 I at 2.67–2.69 Å
Nb ×1; neighbours 5 O at 1.81–2.07 Å, 2 I at 2.98 Å
Nb ×1; neighbours 5 O at 1.82–2.07 Å, 2 I at 2.98 Å
Nb ×1; neighbours 5 O at 1.85–2.12 Å, 2 I at 3.64 Å
Nb ×1; neighbours 5 O at 1.85–2.13 Å, 2 I at 3.78 Å
I ×1; neighbours 2 Nb at 2.98 Å
I ×1; neighbours 2 Mg at 2.69 Å, 2 Nb at 3.78 Å
I ×1; neighbours 2 Mg at 2.67–2.69 Å, 2 Nb at 3.64 Å
I ×1; neighbours 2 Nb at 2.98 Å
O ×1; neighbours 2 Nb at 1.85–2.13 Å
O ×1; neighbours 2 Nb at 1.82–2.00 Å
O ×1; neighbours 2 Nb at 1.81–2.00 Å
O ×1; neighbours 3 Nb at 2.05 Å
O ×1; neighbours 3 Nb at 1.96–2.07 Å
O ×1; neighbours 3 Nb at 2.05 Å
O ×1; neighbours 2 Nb at 1.85–2.12 Å
O ×1; neighbours 3 Nb at 1.96–2.07 Å
Volume 337.2 Å³ per formula unit, formation energy -789 kcal/mol


Mixtures of solids and their lowest-energy products at 0 K

3 NbI5 + 5 In ⟶ 3 InI + 2 InI2 + Nb3I8   -498 ± 40 kJ/mol
Sm2Se3 + W: no products of lower energy found
CrF3 + LuF3: no products of lower energy found
TbF3 + Cd: no products of lower energy found


Crystal structures of Nb10Se40I3 (±30 kJ/mol)

a) P2/c, 1411.8 Å³ per formula unit, energy above the lowest 0.1 kJ/mol; a = 9.436 Å, b = 9.431 Å, c = 31.755 Å, β = 92.3 °
   Nb: 8 Se at 2.58–2.73 Å
   Se: 1 Se at 2.34–2.38 Å, 2 Nb at 2.58–2.73 Å

b) P4/mcc, 1412.3 Å³ per formula unit, energy above the lowest 0.0 kJ/mol; a = 9.432 Å, c = 31.752 Å
   Nb: 8 Se at 2.58–2.72 Å
   Se: 1 Se at 2.34–2.38 Å, 2 Nb at 2.58–2.72 Å


Mixtures of solids and their lowest-energy products at 0 K

NbI5 + ThI4: no products of lower energy found
GdBr3 + MgBr2: no products of lower energy found


Relaxed crystal structures (±0.7 kcal/mol per atom)

### Nb10Se40I3
Space group P2/c (No. 13), 106 atoms in the conventional cell
Cell: a = 9.436 Å, b = 9.431 Å, c = 31.755 Å, β = 92.26 °
Nb ×2 at 0.5000 0.5011 0.2500
Nb ×2 at 0.0000 0.0012 0.2500
Nb ×4 at 0.4999 0.5005 0.4510
Nb ×4 at 0.9998 0.0001 0.4510
Nb ×4 at 0.5008 0.5011 0.3491
Nb ×4 at 0.9998 0.0007 0.3491
Se ×4 at 0.3734 0.3158 0.4013
Se ×4 at 0.6263 0.6860 0.4046
Se ×4 at 0.1848 0.8742 0.4049
Se ×4 at 0.8142 0.1268 0.4011
Se ×4 at 0.3090 0.3783 0.2945
Se ×4 at 0.3074 0.6238 0.2016
Se ×4 at 0.1232 0.8094 0.2978
Se ×4 at 0.8777 0.1927 0.2951
Se ×4 at 0.4639 0.7226 0.3022
Se ×4 at 0.4616 0.2800 0.1970
Se ×4 at 0.7786 0.9640 0.2999
Se ×4 at 0.2212 0.0386 0.3053
Se ×4 at 0.2835 0.5503 0.3941
Se ×4 at 0.7175 0.4521 0.3993
Se ×4 at 0.9503 0.7836 0.3961
Se ×4 at 0.0482 0.2176 0.3973
Se ×4 at 0.3887 0.6993 0.4990
Se ×4 at 0.8007 0.8884 0.4977
Se ×4 at 0.2766 0.4776 0.4973
Se ×4 at 0.0227 0.7766 0.5002
I ×4 at 0.4995 0.0030 0.4237
I ×2 at 0.0000 0.5041 0.2500
Volume 1411.8 Å³ per formula unit, formation energy -772 kcal/mol

---

### Nb3Se12I
Space group P4/mnc (No. 128), 64 atoms in the conventional cell
Cell: a = 9.446 Å, c = 19.063 Å
Nb ×4 at 0.0000 0.5000 0.7500
Nb ×8 at 0.5000 0.0000 0.5801
Se ×16 at 0.4533 0.7833 0.6718
Se ×8 at 0.6991 0.1132 0.5000
Se ×16 at 0.1867 0.6255 0.1607
Se ×8 at 0.7242 0.9771 0.0000
I ×4 at 0.0000 0.0000 0.6254
Volume 425.2 Å³ per formula unit, formation energy -233 kcal/mol

---

### NbSe2I2
Space group C2/m (No. 12), 20 atoms in the conventional cell
Cell: a = 7.079 Å, b = 12.014 Å, c = 7.298 Å, β = 109.69 °
Nb ×4 at 0.0000 0.8778 0.0000
Se ×4 at 0.6268 0.5000 0.3169
Se ×4 at 0.8236 0.5000 0.1249
I ×8 at 0.2642 0.7039 0.2387
Volume 146.1 Å³ per formula unit, formation energy -78 kcal/mol

---

### Nb10Se40I3
Space group P4/mcc (No. 124), 106 atoms in the conventional cell
Cell: a = 9.432 Å, c = 31.752 Å
Nb ×8 at 0.5000 0.0000 0.9510
Nb ×4 at 0.0000 0.5000 0.2500
Nb ×8 at 0.5000 0.0000 0.8491
Se ×16 at 0.9628 0.7212 0.3026
Se ×16 at 0.7830 0.4512 0.1033
Se ×16 at 0.1918 0.3773 0.7964
Se ×8 at 0.1115 0.3007 0.5000
Se ×16 at 0.3147 0.1263 0.5970
Se ×8 at 0.7767 0.5226 0.0000
I ×4 at 0.0000 0.0000 0.5765
I ×2 at 0.5000 0.5000 0.2500
Volume 1412.3 Å³ per formula unit, formation energy -772 kcal/mol


Crystal structures of NbI5 (±0.9 kcal/mol)

A) P-1, 220.5 Å³ per formula unit, energy above the lowest 0.0 kcal/mol; a = 6.894 Å, b = 7.526 Å, c = 10.209 Å, α = 109.2 °, β = 90.8 °, γ = 116.2 °
   Nb (0.109, 0.225, 0.226): 6 I at 2.64–2.93 Å
   I (0.871, 0.389, 0.149): 1 Nb at 2.68 Å
   I (0.749, 0.809, 0.046): 2 Nb at 2.93 Å
   I (0.319, 0.002, 0.249): 1 Nb at 2.71 Å
   I (0.468, 0.596, 0.339): 1 Nb at 2.64 Å
   I (0.923, 0.189, 0.446): 1 Nb at 2.64 Å
B) P2_1/c, 217.1 Å³ per formula unit, energy above the lowest 1.8 kcal/mol; a = 10.490 Å, b = 6.338 Å, c = 13.847 Å, β = 109.4 °
   Nb (0.281, 0.504, 0.196): 6 I at 2.65–2.95 Å
   I (0.499, 0.251, 0.164): 2 Nb at 2.93–2.95 Å
   I (0.307, 0.263, 0.361): 1 Nb at 2.69 Å
   I (0.105, 0.247, 0.068): 1 Nb at 2.65 Å
   I (0.894, 0.263, 0.266): 1 Nb at 2.65 Å
   I (0.692, 0.241, 0.457): 1 Nb at 2.69 Å


Crystal structures of NdI3O9 (±8 kJ/mol)

A) P1, 201.2 Å³ per formula unit, relative energy 62.1 kJ/mol; a = 7.112 Å, b = 7.144 Å, c = 8.263 Å, α = 90.3 °, β = 103.6 °, γ = 99.2 °
   Nd: 8 to 9 O at 2.30–2.85 Å
   I: 3 O at 1.79–1.84 Å
   O: 1 I at 1.79–1.84 Å, 0 to 2 Nd at 2.30–2.85 Å

B) P2_1/c, 195.4 Å³ per formula unit, relative energy 0.0 kJ/mol; a = 8.795 Å, b = 5.875 Å, c = 16.643 Å, β = 114.7 °
   Nd: 9 O at 2.38–2.78 Å
   I: 3 to 4 O at 1.81–2.34 Å, 0 to 1 I at 3.31 Å
   O: 1 to 2 I at 1.81–2.34 Å, 0 to 2 Nd at 2.38–2.78 Å


Median bond lengths in relaxed crystals

| bond | neighbours | average length, median (Å) | average length, middle 80% (Å) | crystals | example |
| --- | --- | --- | --- | --- | --- |
| Nd(III)–I | 6 | 3.05 | 3.04–3.05 | 10 | Cs2AgNdI6 |


Mixtures of solids and their lowest-energy products at 0 K

NdI3 + TbI3: no products of lower energy found
CeF3 + Hg: no products of lower energy found
3 Tl2S + 2 Lu ⟶ 6 Tl + Lu2S3   -9.08 ± 0.4 eV


Numbers of I neighbours of Nd, 26 sites with I alone

neighbours  share
6           50%
8           19%
7           19%
4           12%